Crystal structures (computed, from a machine-learned potential, ±0.05 eV/atom)

### LiZnNbO4
Space group P4_122 (No. 91), 28 atoms in the conventional cell
Cell: a = 6.058 Å, c = 8.352 Å
Li ×4 at 0.5000 0.7179 0.5000
Nb ×4 at 0.0000 0.7142 0.5000
Zn ×4 at 0.7587 0.7587 0.8750
O ×8 at 0.7633 0.4816 0.9970
O ×8 at 0.7661 0.0189 0.0162
Volume 76.6 Å³ per formula unit, formation energy -2.513 eV/atom

### ZrPt3
Space group Pm-3m (No. 221), 4 atoms in the conventional cell
Cell: a = 3.990 Å
Zr ×1 at 0.0000 0.0000 0.0000
Pt ×3 at 0.5000 0.5000 0.0000
Volume 63.5 Å³ per formula unit, formation energy -1.051 eV/atom
Same arrangement of atoms: TmRh3, TaOs3, NdPd3, TaZn3